Relaxed crystal structures (calculated, from a machine-learned potential, ±3 kJ/mol per atom)

### NiYO3
Space group P6_3/mmc (No. 194), 10 atoms in the conventional cell
Cell: a = 3.519 Å, c = 11.172 Å
Y ×2 at 0.0000 0.0000 0.0000; neighbours 8 O at 2.25–2.79 Å
Ni ×2 at 0.3333 0.6667 0.2500; neighbours 5 O at 1.82–2.03 Å
O ×4 at 0.6667 0.3333 0.9131; neighbours 1 Ni at 1.82 Å, 3 Y at 2.25 Å
O ×2 at 0.0000 0.0000 0.7500; neighbours 3 Ni at 2.03 Å, 2 Y at 2.79 Å
Volume 59.9 Å³ per formula unit, formation energy -1161 kJ/mol

### Ba2MnTeSe2
Space group Pnma (No. 62), 24 atoms in the conventional cell
Cell: a = 9.248 Å, b = 4.592 Å, c = 18.003 Å
Ba ×4 at 0.2736 0.7500 0.0421; neighbours 4 Se at 3.25–3.33 Å, 3 Te at 3.50–3.61 Å
Ba ×4 at 0.4194 0.7500 0.7871; neighbours 6 Se at 3.36–3.42 Å, 1 Te at 3.49 Å
Mn ×4 at 0.3663 0.7500 0.3636; neighbours 2 Se at 2.52 Å, 2 Te at 2.74 Å
Te ×4 at 0.9916 0.7500 0.9032; neighbours 2 Mn at 2.74 Å, 4 Ba at 3.49–3.61 Å
Se ×4 at 0.1216 0.7500 0.4264; neighbours 1 Mn at 2.53 Å, 5 Ba at 3.25–3.42 Å
Se ×4 at 0.3167 0.7500 0.2259; neighbours 1 Mn at 2.52 Å, 5 Ba at 3.33–3.36 Å
Volume 191.1 Å³ per formula unit, formation energy -1069 kJ/mol